## Crystal structures (calculated, from a machine-learned potential, ±5 kJ/mol per atom)

### EuCo2Ga3
Space group Cmcm (No. 63), 24 atoms in the conventional cell
Cell: a = 9.948 Å, b = 7.672 Å, c = 5.244 Å
Eu ×4 at 0.5000 0.1543 0.2500; neighbours 11 Ga at 3.07–3.48 Å, 8 Co at 3.45–3.57 Å, 2 Eu at 3.53 Å
Ga ×8 at 0.3043 0.7783 0.2500; neighbours 4 Co at 2.38–2.51 Å, 3 Ga at 2.59–2.87 Å, 4 Eu at 3.17–3.48 Å
Ga ×4 at 0.5000 0.4450 0.7500; neighbours 4 Co at 2.43 Å, 4 Ga at 2.59–2.75 Å, 3 Eu at 3.07–3.44 Å
Co ×8 at 0.7984 0.0000 0.5000; neighbours 6 Ga at 2.38–2.51 Å, 2 Co at 2.62 Å, 4 Eu at 3.45–3.57 Å
Volume 100.0 Å³ per formula unit, formation energy -248 kJ/mol

### Li3Mg
Space group P6_3/mmc (No. 194), 8 atoms in the conventional cell
Cell: a = 6.118 Å, c = 5.034 Å
Li ×6 at 0.3325 0.1663 0.2500; neighbours 8 Li at 3.05–3.07 Å, 4 Mg at 3.06–3.08 Å
Mg ×2 at 0.3333 0.6667 0.2500; neighbours 12 Li at 3.06–3.08 Å
Volume 81.6 Å³ per formula unit, formation energy -8 kJ/mol